## Relaxed crystal structure (calculated, machine-learned potential, ±0.05 eV/atom)

### CuFe10N8
Space group C2/m (No. 12), 38 atoms in the conventional cell
Cell: a = 17.044 Å, b = 3.812 Å, c = 6.368 Å, β = 106.11 °
Fe ×4 at 0.1904 0.0000 0.0981
Fe ×4 at 0.0177 0.0000 0.7882
Fe ×4 at 0.3546 0.0000 0.2078
Fe ×4 at 0.4183 0.0000 0.8588
Fe ×4 at 0.3113 0.5000 0.4669
Cu ×2 at 0.5000 0.0000 0.5000
N ×4 at 0.1034 0.0000 0.2458
N ×4 at 0.1363 0.0000 0.7918
N ×4 at 0.2757 0.0000 0.3651
N ×4 at 0.0298 0.5000 0.8083
Volume 198.7 Å³ per formula unit, formation energy 0.212 eV/atom